# Relaxed crystal structures (calculated, machine-learned potential, ±5 kJ/mol per atom)

### Li7MnO4F2
Space group P1 (No. 1), 28 atoms in the conventional cell
Cell: a = 5.228 Å, b = 5.683 Å, c = 9.784 Å, α = 73.93 °, β = 87.63 °, γ = 65.85 °
Li ×1; neighbours 2 O at 1.87–1.93 Å, 2 F at 1.98–2.01 Å
Li ×1; neighbours 3 O at 1.85–1.98 Å, 1 F at 1.95 Å
Li ×1; neighbours 1 F at 1.83 Å, 3 O at 1.87–2.00 Å
Li ×1; neighbours 2 F at 1.85 Å, 2 O at 2.06 Å
Li ×1; neighbours 3 O at 1.90–2.09 Å, 1 F at 1.92 Å
Li ×1; neighbours 1 F at 1.89 Å, 3 O at 1.93–2.00 Å
Li ×1; neighbours 3 O at 1.97–2.14 Å, 1 F at 2.07 Å
Li ×1; neighbours 3 O at 1.82–2.19 Å, 1 F at 1.87 Å
Li ×1; neighbours 3 O at 1.93–1.97 Å, 1 F at 2.17 Å
Li ×1; neighbours 1 F at 1.82 Å, 3 O at 1.86–1.99 Å
Li ×1; neighbours 4 O at 1.87–1.99 Å
Li ×1; neighbours 3 F at 1.83–1.91 Å, 1 O at 2.07 Å
Li ×1; neighbours 3 O at 1.84–2.23 Å, 1 F at 1.87 Å
Li ×1; neighbours 4 O at 2.01–2.23 Å, 1 F at 2.25 Å
Mn ×1; neighbours 4 O at 1.86–1.91 Å, 1 F at 2.58 Å
Mn ×1; neighbours 4 O at 1.89–1.94 Å, 2 F at 2.32–2.50 Å
O ×1; neighbours 4 Li at 1.87–1.93 Å, 1 Mn at 1.90 Å
O ×1; neighbours 5 Li at 1.90–2.01 Å, 1 Mn at 1.91 Å
O ×1; neighbours 4 Li at 1.82–2.06 Å, 1 Mn at 1.88 Å
O ×1; neighbours 5 Li at 1.89–1.98 Å, 1 Mn at 1.89 Å
O ×1; neighbours 5 Li at 1.85–2.23 Å, 1 Mn at 1.86 Å
O ×1; neighbours 6 Li at 1.93–2.14 Å, 1 Mn at 1.94 Å
O ×1; neighbours 6 Li at 1.88–2.23 Å, 1 Mn at 1.90 Å
O ×1; neighbours 5 Li at 1.84–2.07 Å, 1 Mn at 1.94 Å
F ×1; neighbours 4 Li at 1.86–2.17 Å, 1 Mn at 2.50 Å
F ×1; neighbours 4 Li at 1.83–2.01 Å, 1 Mn at 2.58 Å
F ×1; neighbours 4 Li at 1.83–1.98 Å
F ×1; neighbours 5 Li at 1.82–2.25 Å, 1 Mn at 2.32 Å
Volume 127.0 Å³ per formula unit, formation energy -3181 kJ/mol

### Lu3Os4Ge13
Space group Pm-3n (No. 223), 40 atoms in the conventional cell
Cell: a = 8.922 Å
Lu ×6; neighbours 12 Ge at 3.14–3.21 Å, 4 Os at 3.15 Å, 2 Lu at 4.46 Å
Ge ×2
Ge ×24; neighbours 2 Os at 2.46 Å, 1 Ge at 2.56 Å, 3 Lu at 3.14–3.21 Å
Os ×8; neighbours 6 Ge at 2.46 Å, 3 Lu at 3.15 Å
Volume 355.1 Å³ per formula unit, formation energy -639 kJ/mol

### ErFeGe2
Space group P2_1/m (No. 11), 8 atoms in the conventional cell
Cell: a = 4.333 Å, b = 4.116 Å, c = 8.057 Å, β = 103.33 °
Er ×2; neighbours 10 Ge at 2.95–3.49 Å, 5 Fe at 3.05–3.56 Å, 6 Er at 3.92–4.33 Å
Fe ×2; neighbours 5 Ge at 2.26–2.40 Å, 5 Er at 3.05–3.56 Å, 2 Fe at 3.06 Å
Ge ×2; neighbours 1 Fe at 2.29 Å, 2 Ge at 2.61 Å, 6 Er at 3.05–3.49 Å
Ge ×2; neighbours 4 Fe at 2.26–2.40 Å, 2 Ge at 2.59 Å, 4 Er at 2.95–3.35 Å
Volume 69.9 Å³ per formula unit, formation energy -211 kJ/mol

### ZrSe2
Space group P-3m1 (No. 164), 3 atoms in the conventional cell
Cell: a = 3.758 Å, c = 6.102 Å
Zr ×1; neighbours 6 Se at 2.68 Å
Se ×2; neighbours 3 Zr at 2.68 Å
Volume 74.6 Å³ per formula unit, formation energy -440 kJ/mol

### HoHfRu2
Space group Fm-3m (No. 225), 16 atoms in the conventional cell
Cell: a = 6.555 Å
Ho ×4; neighbours 8 Ru at 2.84 Å, 6 Hf at 3.28 Å, 12 Ho at 4.64 Å
Hf ×4; neighbours 8 Ru at 2.84 Å, 6 Ho at 3.28 Å
Ru ×8; neighbours 4 Ho at 2.84 Å, 4 Hf at 2.84 Å, 6 Ru at 3.28 Å
Volume 70.4 Å³ per formula unit, formation energy -223 kJ/mol

### MgTi6H4O14
Space group P1 (No. 1), 25 atoms in the conventional cell
Cell: a = 3.859 Å, b = 7.442 Å, c = 9.379 Å, α = 77.52 °, β = 89.74 °, γ = 89.30 °
Mg ×1; neighbours 5 O at 1.95–2.13 Å
Ti ×1; neighbours 6 O at 1.93–2.06 Å
Ti ×1; neighbours 6 O at 1.76–2.20 Å
Ti ×1; neighbours 6 O at 1.80–2.19 Å
Ti ×1; neighbours 6 O at 1.70–2.40 Å
Ti ×1; neighbours 6 O at 1.82–2.20 Å
Ti ×1; neighbours 6 O at 1.95–2.16 Å
H ×1; neighbours 1 O at 0.99 Å
H ×1; neighbours 1 O at 1.00 Å
H ×1; neighbours 1 O at 0.98 Å
H ×1; neighbours 1 O at 1.00 Å
O ×1; neighbours 2 Mg at 1.95 Å, 2 Ti at 2.02–2.20 Å
O ×1; neighbours 2 Ti at 1.76–2.09 Å, 1 Mg at 2.13 Å
O ×1; neighbours 2 Ti at 1.80–1.93 Å
O ×1; neighbours 2 Ti at 1.90 Å
O ×1; neighbours 2 Ti at 1.81 Å
O ×1; neighbours 2 Ti at 1.70–2.06 Å
O ×1; neighbours 2 H at 0.99 Å, 1 Ti at 2.11 Å
O ×1; neighbours 2 H at 0.98–1.00 Å, 1 Ti at 2.11 Å
O ×1; neighbours 3 Ti at 1.95–1.99 Å
O ×1; neighbours 1 Mg at 1.95 Å, 3 Ti at 1.95–2.20 Å
O ×1; neighbours 4 Ti at 2.02–2.13 Å
O ×1; neighbours 4 Ti at 2.01–2.20 Å
O ×1; neighbours 4 Ti at 1.99–2.19 Å
O ×1; neighbours 4 Ti at 1.94–2.40 Å, 1 Mg at 2.05 Å
Volume 263.0 Å³ per formula unit, formation energy -6313 kJ/mol

### Y16B4C8I19
Space group P-1 (No. 2), 94 atoms in the conventional cell
Cell: a = 12.304 Å, b = 13.850 Å, c = 19.623 Å, α = 76.09 °, β = 89.49 °, γ = 66.57 °
Y ×2; neighbours 2 C at 2.37 Å, 2 B at 2.71 Å, 4 I at 3.01–3.30 Å
Y ×2; neighbours 2 C at 2.39–2.46 Å, 2 B at 2.66–2.70 Å, 3 I at 3.00–3.11 Å
Y ×2; neighbours 3 C at 2.25–2.58 Å, 1 B at 2.71 Å, 3 I at 3.09–3.32 Å
Y ×2; neighbours 1 C at 2.23 Å, 5 I at 3.01–3.21 Å
Y ×2; neighbours 1 C at 2.22 Å, 5 I at 3.04–3.22 Å
Y ×2; neighbours 4 C at 2.50–2.59 Å, 3 B at 2.64–2.72 Å, 3 I at 3.18–4.00 Å
Y ×2; neighbours 2 C at 2.37 Å, 2 B at 2.69 Å, 4 I at 3.02–3.24 Å
Y ×2; neighbours 3 C at 2.27–2.53 Å, 1 B at 2.68 Å, 4 I at 3.07–4.07 Å
Y ×2; neighbours 1 C at 2.24 Å, 5 I at 3.00–3.23 Å
Y ×2; neighbours 1 C at 2.23 Å, 5 I at 3.03–3.20 Å
Y ×2; neighbours 3 C at 2.28–2.54 Å, 1 B at 2.69 Å, 4 I at 3.10–3.94 Å
Y ×2; neighbours 4 C at 2.50–2.58 Å, 3 B at 2.64–2.72 Å, 3 I at 3.17–4.02 Å
Y ×2; neighbours 2 C at 2.39–2.46 Å, 2 B at 2.67–2.70 Å, 3 I at 3.00–3.11 Å
Y ×2; neighbours 3 C at 2.25–2.58 Å, 1 B at 2.71 Å, 3 I at 3.10–3.35 Å
Y ×2; neighbours 4 C at 2.49–2.63 Å, 3 B at 2.60–2.82 Å, 3 I at 3.07–4.10 Å
Y ×2; neighbours 4 C at 2.48–2.62 Å, 3 B at 2.60–2.83 Å, 2 I at 3.09–3.73 Å
B ×2; neighbours 2 C at 1.58–1.60 Å, 1 B at 1.76 Å, 6 Y at 2.67–2.83 Å
B ×2; neighbours 2 C at 1.59 Å, 1 B at 1.77 Å, 6 Y at 2.60–2.71 Å
B ×2; neighbours 2 C at 1.60 Å, 1 B at 1.77 Å, 6 Y at 2.60–2.71 Å
B ×2; neighbours 2 C at 1.58–1.60 Å, 1 B at 1.76 Å, 6 Y at 2.66–2.82 Å
C ×2; neighbours 1 B at 1.59 Å, 5 Y at 2.22–2.58 Å
C ×2; neighbours 1 B at 1.60 Å, 5 Y at 2.27–2.63 Å
C ×2; neighbours 1 B at 1.60 Å, 5 Y at 2.28–2.62 Å
C ×2; neighbours 1 B at 1.60 Å, 5 Y at 2.23–2.58 Å
C ×2; neighbours 1 B at 1.59 Å, 5 Y at 2.23–2.53 Å
C ×2; neighbours 1 B at 1.60 Å, 5 Y at 2.24–2.54 Å
C ×2; neighbours 1 B at 1.58 Å, 5 Y at 2.25–2.58 Å
C ×2; neighbours 1 B at 1.58 Å, 5 Y at 2.25–2.60 Å
I ×2; neighbours 3 Y at 3.09–3.35 Å
I ×2; neighbours 4 Y at 3.00–4.07 Å
I ×2; neighbours 2 Y at 3.01–3.07 Å
I ×2; neighbours 3 Y at 3.11–3.17 Å
I ×2; neighbours 4 Y at 3.03–4.10 Å
I ×2; neighbours 2 Y at 3.06–3.08 Å
I ×2; neighbours 2 Y at 3.00–3.10 Å
I ×2; neighbours 4 Y at 3.09–4.02 Å
I ×2; neighbours 3 Y at 3.08–3.25 Å
I ×2; neighbours 3 Y at 3.11–3.18 Å
I ×2; neighbours 3 Y at 3.04–3.21 Å
I ×2; neighbours 3 Y at 3.03–3.31 Å
I ×2; neighbours 3 Y at 3.04–3.30 Å
I ×2; neighbours 3 Y at 3.06–3.56 Å
I ×2; neighbours 2 Y at 3.10 Å
I ×2; neighbours 4 Y at 3.01–3.73 Å
I ×2; neighbours 4 Y at 3.07–4.00 Å
I ×2; neighbours 3 Y at 3.04–3.34 Å
I ×2; neighbours 4 Y at 3.00–3.94 Å
Volume 1482.1 Å³ per formula unit, formation energy -5524 kJ/mol

### BaGdCrFeO6
Space group P1 (No. 1), 10 atoms in the conventional cell
Cell: a = 5.153 Å, b = 5.484 Å, c = 5.971 Å, α = 113.54 °, β = 98.30 °, γ = 96.53 °
Ba ×1; neighbours 10 O at 2.68–3.46 Å
Gd ×1; neighbours 6 O at 2.16–2.53 Å
Cr ×1; neighbours 5 O at 1.73–2.03 Å
Fe ×1; neighbours 5 O at 1.84–2.04 Å
O ×1; neighbours 1 Fe at 1.93 Å, 1 Cr at 1.94 Å, 1 Gd at 2.26 Å, 1 Ba at 2.68 Å
O ×1; neighbours 1 Fe at 1.97 Å, 1 Cr at 2.03 Å, 1 Gd at 2.26 Å, 2 Ba at 2.96–3.09 Å
O ×1; neighbours 1 Fe at 1.84 Å, 1 Gd at 2.16 Å, 2 Ba at 2.79–3.15 Å
O ×1; neighbours 1 Cr at 1.73 Å, 1 Gd at 2.53 Å, 2 Ba at 2.77–3.20 Å
O ×1; neighbours 1 Cr at 1.82 Å, 1 Fe at 2.04 Å, 1 Gd at 2.36 Å, 1 Ba at 2.68 Å
O ×1; neighbours 1 Cr at 1.83 Å, 1 Fe at 2.02 Å, 1 Gd at 2.28 Å, 2 Ba at 2.90–3.46 Å
Volume 150.3 Å³ per formula unit, formation energy -2496 kJ/mol